Lowest-energy products of mixtures of solids, 0 K (calculated, from a machine-learned potential)

Lu2S3 + Y2S3: no products of lower energy found
Tm2Te3 + Rb2Te: no products of lower energy found

Lu2S3 + Os: no products of lower energy found
GdCl3 + Rh: no products of lower energy found
4 PtTe2 + 4 Cs2Te -> Pt + 8 CsTe + Pt3Te4   -10 ± 20 kcal/mol

Lu2S3 + In: no products of lower energy found
MoCl6 + Rh = MoCl3 + RhCl3   -48 ± 4 kcal/mol
3 GeTe + 2 Ga = 3 Ge + Ga2Te3   -38 ± 7 kcal/mol
Tl2O + Tm2O3: no products of lower energy found
GeO2 + P2O5 = GeP2O7   -37 ± 4 kcal/mol
4 As2O3 + 9 Tl = 5 As + 3 Tl3AsO4   -10 ± 13 kcal/mol
GaI3 + PmI3: no products of lower energy found
Na2Te + Hg: no products of lower energy found

Polymorphs of MgLu2S4 (±7 meV/atom)

a) Pnma, 153.3 Å³ per formula unit, energy above the lowest 301 meV/atom; a = 7.660 Å, b = 7.208 Å, c = 11.107 Å
   Lu: 6 to 7 S at 2.51–3.05 Å
   Mg: 4 S at 2.31–2.48 Å
   S: 1 Mg at 2.31–2.48 Å, 2 to 4 Lu at 2.51–3.05 Å
b) Pnma, 161.6 Å³ per formula unit, energy above the lowest 34 meV/atom; a = 13.147 Å, b = 7.667 Å, c = 6.414 Å
   Lu: 6 S at 2.63–2.74 Å
   Mg: 4 S at 2.37–2.46 Å
   S: 1 Mg at 2.37–2.46 Å, 3 Lu at 2.63–2.74 Å
c) Pca2_1, 142.8 Å³ per formula unit, energy above the lowest 22 meV/atom; a = 12.382 Å, b = 7.365 Å, c = 12.531 Å
   Lu: 6 to 7 S at 2.61–2.91 Å
   Mg: 6 S at 2.52–2.66 Å
   S: 1 to 2 Mg at 2.52–2.66 Å, 3 to 4 Lu at 2.61–2.91 Å
d) Fd-3m, 162.3 Å³ per formula unit, energy above the lowest 0 meV/atom; a = 10.909 Å
   Lu: 6 S at 2.67 Å
   Mg: 4 S at 2.46 Å
   S: 1 Mg at 2.46 Å, 3 Lu at 2.67 Å

Bond lengths by coordination number

Lu–S: neighbours 6; average length, median 2.66 Å; average length, middle 80% 2.63–2.69 Å; crystals 71; example BeLa3LuS7. Lu–S: neighbours 7; average length, median 2.74 Å; average length, middle 80% 2.71–2.78 Å; crystals 17; example Lu4FeS7. Lu–S: neighbours 8; average length, median 2.78 Å; average length, middle 80% 2.74–2.82 Å; crystals 5; example LuMo6S8.

Lowest-energy products of mixtures of solids, 0 K

Lu2S3 + 3 Eu ⟶ 2 Lu + 3 EuS   −306 ± 30 kJ/mol
BaI2 + Fe: no products of lower energy found
NaCl + Ir: no products of lower energy found
ScF3 + NdF3: no products of lower energy found
MnBr2 + SmBr3: no products of lower energy found
Pr2Se3 + Pm2Se3: no products of lower energy found
PbBr2 + SmBr3: no products of lower energy found
6 AgBr + 8 Hg ⟶ 2 Ag3Hg + 3 Hg2Br2   −44 ± 40 kJ/mol
CeI3 + Nb: no products of lower energy found
MoCl4 + 2 Cd ⟶ Mo + 2 CdCl2   −326 ± 13 kJ/mol

Lu2S3 + Al: no products of lower energy found
Hf3N4 + Ca -> 2 HfN + CaHfN2   -187 ± 60 kJ/mol
4 CoO + 3 Tc -> Co3O4 + Tc3Co   -19 ± 20 kJ/mol
LaN + Mn: no products of lower energy found
LiF + Nb: no products of lower energy found
PdF4 + Zr -> Pd + ZrF4   -1372 ± 11 kJ/mol

Lu2S3 + Ir: no products of lower energy found
ZrSe2 + CdSe: no products of lower energy found
CrTe3 + Sb2Te3: no products of lower energy found
SnI2 + TlI3 = SnI4 + TlI   -12 ± 1.2 kcal/mol